Mixtures of solids and their lowest-energy products at 0 K (calculated, from a machine-learned potential)

ZnS + PbS: no products of lower energy found
Sb2Se3 + 6 Cs -> 2 Sb + 3 Cs2Se   -236 ± 10 kcal/mol
WTe2 + OsTe2: no products of lower energy found
4 TiSe2 + 4 FeSe -> Fe + 2 FeSe2 + FeTi4Se8   -12 ± 18 kcal/mol
PuO2 + ReO2: no products of lower energy found
NbF5 + BF3: no products of lower energy found
In2O3 + ReO2: no products of lower energy found
5 EuF2 + TaF5 -> Ta + 5 EuF3   -22 ± 10 kcal/mol
OsTe2 + HgTe: no products of lower energy found
8 PuTe2 + 9 Pd -> Pd9Te4 + 4 Pu2Te3   -69 ± 30 kcal/mol